# Crystal structures of CoNiP (calculated, ±7 meV/atom)

1) P-62m, 32.2 Å³ per formula unit, energy above the lowest 66 meV/atom; a = 5.800 Å, c = 3.316 Å
   Co (0.606, 0.000, 0.500): 5 P at 2.28–2.44 Å, 6 Ni at 2.60 Å, 6 Co at 3.09–3.32 Å
   Ni (0.260, 0.000, 0.000): 4 P at 2.18–2.24 Å, 6 Co at 2.60 Å, 2 Ni at 2.61 Å
   P (0.333, 0.667, 0.000): 3 Ni at 2.18 Å, 6 Co at 2.44 Å
   P (0.000, 0.000, 0.500): 6 Ni at 2.24 Å, 3 Co at 2.28 Å
2) P-62m, 32.1 Å³ per formula unit, energy above the lowest 0 meV/atom; a = 5.789 Å, c = 3.316 Å
   Co (0.000, 0.738, 0.500): 4 P at 2.17–2.25 Å, 6 Ni at 2.58–2.61 Å, 4 Co at 2.62–3.32 Å
   Ni (0.000, 0.396, 0.000): 5 P at 2.29–2.43 Å, 6 Co at 2.58–2.61 Å, 4 Ni at 3.08 Å
   P (0.333, 0.667, 0.500): 3 Co at 2.17 Å, 6 Ni at 2.43 Å
   P (0.000, 0.000, 0.000): 6 Co at 2.25 Å, 3 Ni at 2.29 Å

---

# Crystal structures of CoNiPt2 (±3 kJ/mol)

1) P4/mmm, 52.1 Å³ per formula unit, relative energy 0.0 kJ/mol; a = 2.679 Å, c = 7.258 Å
   Co (0.000, 0.000, 0.000): 8 Pt at 2.62 Å, 4 Co at 2.68 Å
   Ni (0.000, 0.000, 0.500): 8 Pt at 2.62 Å, 4 Ni at 2.68 Å
   Pt (0.500, 0.500, 0.750): 4 Ni at 2.62 Å, 4 Co at 2.62 Å, 4 Pt at 2.68 Å
2) R3m, 52.7 Å³ per formula unit, relative energy 48.5 kJ/mol; a = 2.668 Å, c = 25.646 Å
   Co (0.667, 0.333, 0.329): 3 Ni at 2.46 Å, 3 Pt at 2.61 Å, 6 Co at 2.67 Å
   Ni (0.000, 0.000, 0.254): 3 Co at 2.46 Å, 3 Pt at 2.62 Å, 6 Ni at 2.67 Å
   Pt (0.333, 0.667, 0.172): 3 Ni at 2.62 Å, 9 Pt at 2.67–2.86 Å
   Pt (0.667, 0.333, 0.078): 3 Co at 2.61 Å, 9 Pt at 2.67–2.86 Å

---

# Crystal structures of CoNiSb (±1.9 kJ/mol)

a) P6_3/mmc, 41.2 Å³ per formula unit, relative energy 0.0 kJ/mol
   Co: 2 Co at 2.66 Å, 6 Sb at 2.78 Å, 6 Ni at 2.78 Å
   Ni: 5 Sb at 2.44–2.66 Å, 6 Co at 2.78 Å
   Sb: 5 Ni at 2.44–2.66 Å, 6 Co at 2.78 Å
b) P3m1, 45.8 Å³ per formula unit, relative energy 21.0 kJ/mol
   Co: 1 to 7 Ni at 2.31–2.69 Å, 3 to 6 Sb at 2.40–3.05 Å, 1 to 2 Co at 2.43–2.53 Å
   Ni: 2 to 6 Co at 2.31–2.69 Å, 3 to 6 Sb at 2.46–3.03 Å, 1 to 4 Ni at 2.56–2.61 Å
   Sb: 1 to 6 Ni at 2.46–3.03 Å, 3 to 6 Co at 2.40–3.05 Å

---

# Crystal structures of CoOF (±7 meV/atom)

a) P4_12_12, 30.0 Å³ per formula unit, energy above the lowest 7 meV/atom
   Co: 3 O at 1.79–1.92 Å, 3 F at 1.97–2.05 Å
   O: 3 Co at 1.79–1.92 Å
   F: 3 Co at 1.97–2.05 Å

b) Pmn2_1, 30.2 Å³ per formula unit, energy above the lowest 0 meV/atom
   Co: 3 O at 1.80–1.92 Å, 3 F at 1.97–2.08 Å
   O: 3 Co at 1.80–1.92 Å
   F: 3 Co at 1.97–2.08 Å

c) Pm, 30.1 Å³ per formula unit, energy above the lowest 11 meV/atom
   Co: 2 to 4 O at 1.80–1.88 Å, 2 to 4 F at 1.93–2.15 Å
   O: 3 Co at 1.80–1.88 Å
   F: 3 Co at 1.93–2.15 Å